Polymorphs of Fe7O3F13 (calculated, machine-learned potential, ±4 kcal/mol)

1) P1, 302.5 Å³ per formula unit, relative energy 11.0 kcal/mol
   Fe: 1 to 2 O at 1.85–2.09 Å, 2 to 5 F at 1.88–2.19 Å
   O: 3 to 4 Fe at 1.85–2.09 Å
   F: 2 to 3 Fe at 1.88–2.19 Å

2) P1, 282.8 Å³ per formula unit, relative energy 0.0 kcal/mol
   Fe: 1 to 2 O at 1.83–2.14 Å, 4 to 5 F at 1.88–2.29 Å
   O: 3 to 4 Fe at 1.83–2.14 Å
   F: 2 to 3 Fe at 1.88–2.29 Å

---

Polymorphs of Fe7P4O20 (±7 meV/atom)

A) P-1, 346.0 Å³ per formula unit, energy above the lowest 7 meV/atom
   Fe: 6 O at 1.86–2.22 Å, 0 to 1 Fe at 2.65 Å
   P: 4 O at 1.49–1.55 Å
   O: 0 to 1 P at 1.49–1.55 Å, 1 to 4 Fe at 1.86–2.22 Å
B) P-1, 345.6 Å³ per formula unit, energy above the lowest 0 meV/atom
   Fe: 6 O at 1.87–2.19 Å, 0 to 2 Fe at 2.65 Å
   P: 4 O at 1.50–1.54 Å
   O: 1 to 4 Fe at 1.87–2.19 Å, 0 to 1 P at 1.50–1.54 Å

---

Polymorphs of Fe8O9 (±11 kJ/mol)

A) P-1, 170.7 Å³ per formula unit, energy above the lowest 0.0 kJ/mol; a = 5.192 Å, b = 5.196 Å, c = 6.684 Å, α = 75.2 °, β = 82.3 °, γ = 79.5 °
   Fe: 6 O at 1.99–2.23 Å
   O: 5 to 6 Fe at 1.99–2.23 Å
B) P-1, 173.5 Å³ per formula unit, energy above the lowest 3.9 kJ/mol; a = 6.049 Å, b = 6.688 Å, c = 9.027 Å, α = 102.7 °, β = 90.4 °, γ = 102.6 °
   Fe: 6 O at 1.96–2.23 Å
   O: 5 to 6 Fe at 1.96–2.23 Å

---

Polymorphs of FeAl (±1.3 kJ/mol)

A) P-6m2, 25.9 Å³ per formula unit, energy above the lowest 17.2 kJ/mol
   Al: 6 Fe at 2.57 Å, 6 Al at 2.71 Å
   Fe: 6 Al at 2.57 Å, 6 Fe at 2.71 Å

B) Pm-3m, 23.9 Å³ per formula unit, energy above the lowest 0.0 kJ/mol
   Al: 8 Fe at 2.50 Å, 6 Al at 2.88 Å
   Fe: 8 Al at 2.50 Å, 6 Fe at 2.88 Å